# Relaxed crystal structure (computed, from a machine-learned potential, ±1.2 kcal/mol per atom)

NiHg4
Space group Im-3m (No. 229), 10 atoms in the conventional cell
Cell: a = 6.003 Å
Ni ×2 at 0.0000 0.0000 0.0000
Hg ×8 at 0.2500 0.2500 0.7500
Volume 108.2 Å³ per formula unit, formation energy -7 kcal/mol
Same arrangement of atoms: CrGa4, MnGa4, PtHg4

# Relaxed crystal structures (±0.05 eV/atom)

AlPO4
Space group Cmmm (No. 65), 12 atoms in the conventional cell
Cell: a = 5.755 Å, b = 6.178 Å, c = 2.669 Å
Al ×2; neighbours 6 O at 1.81–1.97 Å
P ×2; neighbours 6 O at 1.66–1.74 Å
O ×4; neighbours 1 P at 1.66 Å, 2 Al at 1.81 Å
O ×4; neighbours 2 P at 1.74 Å, 1 Al at 1.97 Å
Volume 47.4 Å³ per formula unit, formation energy -2.712 eV/atom

LaTbC4
Space group C2/m (No. 12), 12 atoms in the conventional cell
Cell: a = 7.476 Å, b = 3.779 Å, c = 7.378 Å, β = 118.37 °
La ×2; neighbours 10 C at 2.62–2.82 Å, 6 La at 3.78–4.19 Å, 6 Tb at 3.80–4.14 Å
Tb ×2; neighbours 10 C at 2.47–2.73 Å, 6 Tb at 3.78–4.19 Å, 6 La at 3.80–4.14 Å
C ×4; neighbours 1 C at 1.29 Å, 3 La at 2.62–2.82 Å, 2 Tb at 2.67 Å
C ×4; neighbours 1 C at 1.29 Å, 3 Tb at 2.47–2.73 Å, 2 La at 2.82 Å
Volume 91.7 Å³ per formula unit, formation energy -0.310 eV/atom

TiFeP
Space group Pnma (No. 62), 12 atoms in the conventional cell
Cell: a = 5.973 Å, b = 3.615 Å, c = 6.823 Å
Ti ×4; neighbours 5 P at 2.55 Å, 6 Fe at 2.70–2.79 Å, 6 Ti at 3.07–3.61 Å
Fe ×4; neighbours 4 P at 2.24–2.29 Å, 2 Fe at 2.67 Å, 6 Ti at 2.70–2.79 Å
P ×4; neighbours 4 Fe at 2.24–2.29 Å, 5 Ti at 2.55 Å
Volume 36.8 Å³ per formula unit, formation energy -1.043 eV/atom